Crystal structures (computed, from a machine-learned potential, ±0.03 eV/atom)

### Li6MnO4F
Space group P1 (No. 1), 24 atoms in the conventional cell
Cell: a = 4.821 Å, b = 5.217 Å, c = 9.362 Å, α = 89.49 °, β = 89.93 °, γ = 63.73 °
Li ×1 at 0.4389 0.4006 0.7424; neighbours 4 O at 1.91–2.30 Å
Li ×1 at 0.5576 0.5933 0.2525; neighbours 4 O at 1.91–2.32 Å, 1 F at 2.30 Å
Li ×1 at 0.1732 0.3685 0.2290; neighbours 1 F at 1.92 Å, 3 O at 1.95–2.21 Å
Li ×1 at 0.7941 0.6438 0.7468; neighbours 4 O at 1.93–2.19 Å
Li ×1 at 0.7166 0.4999 0.0027; neighbours 1 F at 1.82 Å, 3 O at 1.84–1.89 Å
Li ×1 at 0.2854 0.5071 0.4962; neighbours 1 F at 1.84 Å, 3 O at 1.91–1.95 Å
Li ×1 at 0.7857 0.4763 0.5090; neighbours 3 O at 1.83–1.88 Å, 1 F at 1.84 Å
Li ×1 at 0.2156 0.5295 0.9984; neighbours 3 O at 1.85–1.88 Å, 1 F at 1.90 Å
Li ×1 at 0.1666 0.0315 0.4464; neighbours 4 O at 1.88–2.25 Å
Li ×1 at 0.8117 0.0214 0.9551; neighbours 3 O at 1.88–2.10 Å, 1 F at 2.21 Å
Li ×1 at 0.3788 0.9770 0.0578; neighbours 4 O at 1.92–2.24 Å, 1 F at 1.96 Å
Li ×1 at 0.6211 0.0217 0.5660; neighbours 4 O at 1.91–2.26 Å
Mn ×1 at 0.1977 0.9911 0.7392; neighbours 4 O at 1.88–2.00 Å, 1 F at 2.16 Å
Mn ×1 at 0.8006 0.0045 0.2416; neighbours 4 O at 1.89–2.02 Å, 1 F at 2.14 Å
O ×1 at 0.6675 0.2377 0.4055; neighbours 5 Li at 1.86–2.20 Å, 1 Mn at 1.89 Å
O ×1 at 0.3929 0.6964 0.8749; neighbours 5 Li at 1.86–2.24 Å, 1 Mn at 1.88 Å
O ×1 at 0.5456 0.3022 0.1147; neighbours 6 Li at 1.85–2.24 Å, 1 Mn at 1.90 Å
O ×1 at 0.4335 0.7498 0.5884; neighbours 6 Li at 1.83–2.30 Å, 1 Mn at 1.91 Å
O ×1 at 0.1333 0.3214 0.6295; neighbours 6 Li at 1.88–2.26 Å, 1 Mn at 1.90 Å
O ×1 at 0.8462 0.7330 0.0996; neighbours 6 Li at 1.84–2.32 Å, 1 Mn at 1.89 Å
O ×1 at 0.2319 0.9753 0.2486; neighbours 4 Li at 1.88–1.95 Å, 1 Mn at 2.02 Å
O ×1 at 0.7698 0.0231 0.7551; neighbours 4 Li at 1.88–1.93 Å, 1 Mn at 2.00 Å
F ×1 at 0.0871 0.2608 0.9249; neighbours 4 Li at 1.82–2.21 Å, 1 Mn at 2.16 Å
F ×1 at 0.9486 0.6339 0.3758; neighbours 4 Li at 1.84–2.30 Å, 1 Mn at 2.14 Å
Volume 105.6 Å³ per formula unit, formation energy -2.208 eV/atom

### Li3MnOF4
Space group Cm (No. 8), 18 atoms in the conventional cell
Cell: a = 9.847 Å, b = 3.625 Å, c = 6.832 Å, β = 133.66 °
Li ×2 at 0.3643 0.0000 0.1510; neighbours 4 F at 1.91–1.98 Å, 1 O at 1.97 Å
Li ×2 at 0.6880 0.5000 0.6229; neighbours 4 F at 1.90–1.92 Å, 1 O at 2.16 Å
Li ×2 at 0.3482 0.5000 0.4477; neighbours 5 F at 1.92–2.02 Å
Mn ×2 at 0.5053 0.5000 0.9942; neighbours 2 O at 1.84 Å, 4 F at 1.94–2.31 Å
O ×2 at 0.4792 0.0000 0.0029; neighbours 2 Mn at 1.84 Å, 2 Li at 1.97–2.16 Å
F ×2 at 0.7561 0.0000 0.6320; neighbours 3 Li at 1.92–2.00 Å, 1 Mn at 1.94 Å
F ×2 at 0.6020 0.5000 0.8009; neighbours 3 Li at 1.90–1.97 Å, 1 Mn at 2.09 Å
F ×2 at 0.4432 0.5000 0.2644; neighbours 4 Li at 1.91–2.02 Å, 1 Mn at 2.31 Å
F ×2 at 0.2685 0.0000 0.3280; neighbours 3 Li at 1.92–1.98 Å, 1 Mn at 1.94 Å
Volume 88.2 Å³ per formula unit, formation energy -2.853 eV/atom

### Li7MnO4F2
Space group P1 (No. 1), 14 atoms in the conventional cell
Cell: a = 5.393 Å, b = 5.402 Å, c = 5.608 Å, α = 90.80 °, β = 117.09 °, γ = 115.58 °
Li ×1 at 0.6106 0.1161 0.3419; neighbours 3 O at 1.84–2.06 Å, 1 F at 1.99 Å
Li ×1 at 0.8818 0.7587 0.3535; neighbours 1 F at 1.88 Å, 3 O at 1.89–1.94 Å
Li ×1 at 0.7390 0.5085 0.6798; neighbours 2 F at 1.88–1.94 Å, 2 O at 1.89–1.97 Å
Li ×1 at 0.1665 0.4723 0.3069; neighbours 2 O at 1.83–1.90 Å, 2 F at 2.01 Å
Li ×1 at 0.1225 0.2049 0.6361; neighbours 3 O at 1.88–1.93 Å, 1 F at 1.88 Å
Li ×1 at 0.4430 0.9415 0.6758; neighbours 3 O at 1.94–2.05 Å, 1 F at 1.98 Å
Li ×1 at 0.2769 0.6541 0.9638; neighbours 3 O at 1.92–2.14 Å, 2 F at 2.07–2.34 Å
Mn ×1 at 0.0182 0.0109 0.0072; neighbours 4 O at 1.89–1.94 Å, 2 F at 2.34–2.58 Å
O ×1 at 0.8741 0.0830 0.2365; neighbours 4 Li at 1.84–1.93 Å, 1 Mn at 1.89 Å
O ×1 at 0.8724 0.2351 0.7703; neighbours 5 Li at 1.88–2.14 Å, 1 Mn at 1.94 Å
O ×1 at 0.1982 0.8151 0.2516; neighbours 5 Li at 1.83–2.11 Å, 1 Mn at 1.91 Å
O ×1 at 0.1069 0.8771 0.7531; neighbours 5 Li at 1.88–1.97 Å, 1 Mn at 1.92 Å
F ×1 at 0.5062 0.4301 0.2789; neighbours 5 Li at 1.88–2.34 Å, 1 Mn at 2.34 Å
F ×1 at 0.4472 0.5796 0.7227; neighbours 5 Li at 1.88–2.07 Å, 1 Mn at 2.58 Å
Volume 126.6 Å³ per formula unit, formation energy -2.350 eV/atom

### Li4Mn3O2F6
Space group P-1 (No. 2), 15 atoms in the conventional cell
Cell: a = 5.298 Å, b = 5.328 Å, c = 6.118 Å, α = 69.25 °, β = 85.90 °, γ = 79.28 °
Li ×2 at 0.7801 0.5231 0.8738; neighbours 4 F at 1.93–2.21 Å, 2 O at 2.10–2.19 Å
Li ×2 at 0.7123 0.4767 0.3426; neighbours 4 F at 1.94–2.01 Å, 1 O at 2.06 Å
Mn ×1 at 0.5000 0.0000 0.0000; neighbours 2 O at 2.03 Å, 4 F at 2.22 Å
Mn ×2 at 0.9866 0.9770 0.2422; neighbours 2 O at 2.08–2.11 Å, 4 F at 2.09–2.21 Å
O ×2 at 0.8542 0.7630 0.0616; neighbours 3 Mn at 2.03–2.11 Å, 3 Li at 2.06–2.19 Å
F ×2 at 0.6221 0.2625 0.1711; neighbours 3 Li at 1.94–2.21 Å, 2 Mn at 2.19–2.22 Å
F ×2 at 0.3576 0.6939 0.3141; neighbours 3 Li at 2.00–2.14 Å, 2 Mn at 2.21–2.23 Å
F ×2 at 0.9336 0.7470 0.5934; neighbours 2 Li at 1.93–2.01 Å, 2 Mn at 2.09–2.17 Å
Volume 158.7 Å³ per formula unit, formation energy -2.747 eV/atom